## Crystal structures (computed, ±1.2 kcal/mol per atom)

### K2LiCoF6
Space group Fm-3m (No. 225), 40 atoms in the conventional cell
Cell: a = 7.790 Å
K ×8 at 0.2500 0.7500 0.2500; neighbours 12 F at 2.76 Å
Li ×4 at 0.0000 0.0000 0.0000; neighbours 6 F at 2.05 Å
Co ×4 at 0.0000 0.5000 0.0000; neighbours 6 F at 1.84 Å
F ×24 at 0.2364 0.0000 0.5000; neighbours 1 Co at 1.84 Å, 1 Li at 2.05 Å, 4 K at 2.76 Å
Volume 118.2 Å³ per formula unit, formation energy -641 kcal/mol

---

### V25O32
Space group C2 (No. 5), 114 atoms in the conventional cell
Cell: a = 14.304 Å, b = 11.856 Å, c = 8.218 Å, β = 124.60 °
V ×2 at 0.0000 0.6293 0.0000; neighbours 6 O at 1.98–2.07 Å, 2 V at 2.85 Å
V ×4 at 0.1189 0.7459 0.3765; neighbours 6 O at 2.00–2.10 Å, 2 V at 2.80–2.82 Å
V ×4 at 0.8582 0.7510 0.1105; neighbours 6 O at 2.03–2.12 Å, 3 V at 2.54–2.81 Å
V ×4 at 0.7502 0.4957 0.6241; neighbours 4 O at 1.89–1.91 Å
V ×2 at 0.0000 0.3688 0.0000; neighbours 6 O at 2.07–2.13 Å
V ×4 at 0.2391 0.6272 0.7343; neighbours 6 O at 1.99–2.09 Å, 2 V at 2.78–2.80 Å
V ×4 at 0.2483 0.3695 0.7514; neighbours 6 O at 2.03–2.06 Å, 2 V at 2.74–2.81 Å
V ×2 at 0.0000 0.8666 0.5000; neighbours 6 O at 2.02–2.06 Å, 2 V at 2.82 Å
V ×4 at 0.1233 0.2486 0.3713; neighbours 6 O at 2.05–2.12 Å
V ×4 at 0.3795 0.5002 0.1312; neighbours 6 O at 2.03–2.07 Å, 2 V at 2.79 Å
V ×4 at 0.8577 0.2513 0.1100; neighbours 6 O at 2.03–2.09 Å, 2 V at 2.54–2.74 Å
V ×4 at 0.8827 0.5049 0.1279; neighbours 6 O at 1.98–2.08 Å, 2 V at 2.85 Å
V ×2 at 0.0000 0.3912 0.5000; neighbours 6 O at 1.97–2.08 Å, 2 V at 2.86 Å
V ×2 at 0.0000 0.1261 0.5000; neighbours 6 O at 2.04–2.09 Å
V ×2 at 0.0000 0.8943 0.0000; neighbours 6 O at 2.05–2.09 Å, 3 V at 2.50–2.80 Å
V ×2 at 0.0000 0.1054 0.0000; neighbours 6 O at 2.04–2.09 Å, 3 V at 2.50–2.79 Å
O ×4 at 0.8837 0.7606 0.8804; neighbours 5 V at 2.05–2.12 Å
O ×4 at 0.2470 0.6312 0.4980; neighbours 4 V at 1.91–2.07 Å
O ×4 at 0.2522 0.3640 0.5081; neighbours 4 V at 1.89–2.07 Å
O ×4 at 0.9904 0.8672 0.2401; neighbours 5 V at 2.05–2.09 Å
O ×4 at 0.9871 0.6356 0.2279; neighbours 4 V at 1.98–2.05 Å
O ×4 at 0.8797 0.2350 0.8820; neighbours 5 V at 2.06–2.13 Å
O ×4 at 0.3625 0.5006 0.8641; neighbours 5 V at 2.04–2.09 Å
O ×4 at 0.8848 0.5011 0.8848; neighbours 4 V at 1.90–2.07 Å
O ×4 at 0.1261 0.7515 0.6270; neighbours 4 V at 1.99–2.04 Å
O ×4 at 0.1305 0.4953 0.6415; neighbours 4 V at 1.97–2.04 Å
O ×4 at 0.6152 0.4976 0.6163; neighbours 4 V at 1.90–2.06 Å
O ×4 at 0.9893 0.1325 0.2381; neighbours 5 V at 2.03–2.09 Å
O ×4 at 0.9899 0.3688 0.2418; neighbours 5 V at 2.05–2.12 Å
O ×4 at 0.2497 0.6169 0.9958; neighbours 5 V at 2.03–2.07 Å
O ×4 at 0.2480 0.3867 0.0006; neighbours 5 V at 2.03–2.08 Å
O ×4 at 0.1165 0.2591 0.6167; neighbours 5 V at 2.03–2.09 Å
Volume 573.6 Å³ per formula unit, formation energy -3125 kcal/mol

---

### OsSi
Space group Pm-3m (No. 221), 2 atoms in the conventional cell
Cell: a = 2.933 Å
Si ×1 at 0.5000 0.5000 0.5000; neighbours 8 Os at 2.54 Å
Os ×1 at 0.0000 0.0000 0.0000; neighbours 8 Si at 2.54 Å, 6 Os at 2.93 Å
Volume 25.2 Å³ per formula unit, formation energy -12 kcal/mol

---

### KIO3
Space group R3m (No. 160), 15 atoms in the conventional cell
Cell: a = 6.210 Å, c = 7.859 Å
K ×3 at 0.3333 0.6667 0.6706; neighbours 12 O at 2.92–3.49 Å
I ×3 at 0.3333 0.6667 0.1731; neighbours 3 O at 1.81 Å
O ×9 at 0.4817 0.9635 0.0649; neighbours 1 I at 1.81 Å, 4 K at 2.92–3.49 Å
Volume 87.5 Å³ per formula unit, formation energy -120 kcal/mol

---

### TaNbSiP2O12
Space group P1 (No. 1), 102 atoms in the conventional cell
Cell: a = 8.710 Å, b = 8.711 Å, c = 22.209 Å, α = 89.98 °, β = 89.94 °, γ = 60.02 °
Ta: neighbours 6 O at 1.87–2.04 Å
Nb: neighbours 6 O at 1.86–2.05 Å
Si: neighbours 4 O at 1.60–1.63 Å
P: neighbours 4 O at 1.51–1.54 Å
O: neighbours 0 to 1 P at 1.51–1.54 Å, 0 to 1 Nb at 1.86–2.05 Å, 0 to 1 Si at 1.60–1.63 Å, 0 to 1 Ta at 1.87–2.04 Å
Volume 243.3 Å³ per formula unit, formation energy -1110 kcal/mol

---

### GeNCl3
Space group P1 (No. 1), 20 atoms in the conventional cell
Cell: a = 6.523 Å, b = 9.162 Å, c = 10.424 Å, α = 64.39 °, β = 89.81 °, γ = 84.85 °
Ge ×1 at 0.7869 0.2741 0.4342; neighbours 4 Cl at 2.10 Å
Ge ×1 at 0.7443 0.9287 0.1013; neighbours 3 Cl at 2.26–2.60 Å
Ge ×1 at 0.2217 0.7362 0.5650; neighbours 4 Cl at 2.10 Å
Ge ×1 at 0.2462 0.0601 0.9059; neighbours 3 Cl at 2.27–2.58 Å
N ×1 at 0.7506 0.5360 0.9074; neighbours 1 N at 1.10 Å
N ×1 at 0.8667 0.5183 0.8376; neighbours 1 N at 1.10 Å
N ×1 at 0.2474 0.4531 0.0820; neighbours 1 N at 1.10 Å
N ×1 at 0.1351 0.4730 0.1528; neighbours 1 N at 1.10 Å
Cl ×1 at 0.0997 0.1908 0.4916; neighbours 1 Ge at 2.11 Å
Cl ×1 at 0.5685 0.1804 0.9466; neighbours 2 Ge at 2.36–2.58 Å
Cl ×1 at 0.4029 0.8797 0.3981; neighbours 1 Ge at 2.11 Å
Cl ×1 at 0.8989 0.8766 0.9288; neighbours 1 Ge at 2.26 Å
Cl ×1 at 0.9089 0.8176 0.5060; neighbours 1 Ge at 2.11 Å
Cl ×1 at 0.4150 0.8088 0.0637; neighbours 2 Ge at 2.35–2.60 Å
Cl ×1 at 0.6071 0.1345 0.6038; neighbours 1 Ge at 2.11 Å
Cl ×1 at 0.0833 0.1123 0.0766; neighbours 1 Ge at 2.27 Å
Cl ×1 at 0.7401 0.5204 0.3957; neighbours 1 Ge at 2.11 Å
Cl ×1 at 0.6989 0.2504 0.2508; neighbours 1 Ge at 2.10 Å
Cl ×1 at 0.2750 0.4909 0.6018; neighbours 1 Ge at 2.11 Å
Cl ×1 at 0.3027 0.7584 0.7504; neighbours 1 Ge at 2.10 Å
Volume 139.8 Å³ per formula unit, formation energy -95 kcal/mol

---

## Crystal structure

LiBa3In11
Space group P6_3/mmc (No. 194), 30 atoms in the conventional cell
Cell: a = 9.943 Å, c = 9.982 Å
Ba ×6 at 0.0094 0.5047 0.7500; neighbours 14 In at 3.55–4.02 Å, 6 Ba at 4.83–5.11 Å
Li ×2 at 0.0000 0.0000 0.5000; neighbours 12 In at 2.95–3.05 Å
In ×12 at 0.3412 0.1706 0.5298; neighbours 6 In at 2.85–3.37 Å, 1 Li at 2.95 Å, 4 Ba at 3.62–3.95 Å
In ×6 at 0.7968 0.8984 0.7500; neighbours 8 In at 3.03–3.37 Å, 2 Li at 3.05 Å, 2 Ba at 3.55 Å
In ×4 at 0.6667 0.3333 0.4767; neighbours 3 In at 2.85 Å, 6 Ba at 3.59–4.02 Å
Volume 427.3 Å³ per formula unit, formation energy -148 kcal/mol